Crystal structures (calculated, from a machine-learned potential, ±0.05 eV per atom)

### NdAsS
Space group Pnma (No. 62), 12 atoms in the conventional cell
Cell: a = 17.140 Å, b = 3.873 Å, c = 3.935 Å
Nd ×4 at 0.8542 0.2500 0.7298
As ×4 at 0.5018 0.7500 0.7095
S ×4 at 0.6857 0.2500 0.7323
Volume 65.3 Å³ per formula unit, formation energy -5.54 eV per formula unit

---

### NiAs2
Space group Pa-3 (No. 205), 12 atoms in the conventional cell
Cell: a = 5.724 Å
Ni ×4 at 0.5000 0.5000 0.5000
As ×8 at 0.8777 0.8777 0.8777
Volume 46.9 Å³ per formula unit, formation energy -0.92 eV per formula unit
Same arrangement of atoms: CoTe2, RuSe2, PtAs2, RhSe2

---

### Ni11As8
Space group C2/c (No. 15), 76 atoms in the conventional cell
Cell: a = 9.643 Å, b = 9.644 Å, c = 11.168 Å, β = 102.39 °
Ni ×8 at 0.3066 0.1607 0.0934
Ni ×8 at 0.3681 0.7181 0.0932
Ni ×8 at 0.5549 0.9046 0.0935
Ni ×8 at 0.7401 0.0627 0.2140
Ni ×8 at 0.1129 0.9664 0.0943
Ni ×4 at 0.5000 0.3118 0.2500
As ×8 at 0.6876 0.0622 0.0005
As ×8 at 0.5603 0.3125 0.4918
As ×4 at 0.5000 0.5680 0.2500
As ×4 at 0.5000 0.0576 0.2500
As ×8 at 0.7450 0.8120 0.2504
Volume 253.6 Å³ per formula unit, formation energy -7.16 eV per formula unit

---

### NiAs
Space group P6_3/mmc (No. 194), 4 atoms in the conventional cell
Cell: a = 3.616 Å, c = 4.989 Å
Ni ×2 at 0.0000 0.0000 0.0000
As ×2 at 0.3333 0.6667 0.2500
Volume 28.2 Å³ per formula unit, formation energy -0.70 eV per formula unit
Same arrangement of atoms: IrSn, CoSb, PtTe, PdTe

---

### NiAs2
Space group Pnnm (No. 58), 6 atoms in the conventional cell
Cell: a = 4.720 Å, b = 5.772 Å, c = 3.540 Å
Ni ×2 at 0.5000 0.5000 0.5000
As ×4 at 0.7037 0.1307 0.5000
Volume 48.2 Å³ per formula unit, formation energy -0.93 eV per formula unit

---

### Ni5As2
Space group P6_3cm (No. 185), 42 atoms in the conventional cell
Cell: a = 6.777 Å, c = 12.418 Å
Ni ×2 at 0.0000 0.0000 0.9500
Ni ×4 at 0.3333 0.6667 0.0941
Ni ×6 at 0.2524 0.0000 0.1215
Ni ×6 at 0.6247 0.0000 0.2193
Ni ×6 at 0.3096 0.0000 0.3292
Ni ×6 at 0.6252 0.0000 0.4315
As ×2 at 0.0000 0.0000 0.2542
As ×4 at 0.3333 0.6667 0.2967
As ×6 at 0.6697 0.0000 0.0233
Volume 82.3 Å³ per formula unit, formation energy -2.20 eV per formula unit

Crystal structure (±0.03 eV per atom)

### Ni2As2O7
Space group C2/m (No. 12), 22 atoms in the conventional cell
Cell: a = 6.441 Å, b = 8.448 Å, c = 4.715 Å, β = 101.86 °
Ni ×4 at 0.5000 0.8117 0.5000; neighbours 6 O at 2.06–2.14 Å
As ×4 at 0.2378 0.0000 0.9022; neighbours 4 O at 1.67–1.69 Å
O ×2 at 0.0000 0.0000 0.0000; neighbours 2 As at 1.69 Å
O ×4 at 0.5977 0.0000 0.7714; neighbours 1 As at 1.68 Å, 2 Ni at 2.06 Å
O ×8 at 0.2388 0.8331 0.7128; neighbours 1 As at 1.67 Å, 2 Ni at 2.06–2.14 Å
Volume 125.5 Å³ per formula unit, formation energy -15.68 eV per formula unit